Crystal structures (calculated, from a machine-learned potential, ±0.04 eV/atom)

### BaLa2O4
Space group Fd-3m (No. 227), 56 atoms in the conventional cell, origin choice 2
Cell: a = 10.455 Å
Ba ×8 at 0.3750 0.3750 0.8750; neighbours 4 O at 2.58 Å
La ×16 at 0.5000 0.0000 0.0000; neighbours 6 O at 2.44 Å
O ×32 at 0.5177 0.0177 0.2323; neighbours 3 La at 2.44 Å, 1 Ba at 2.58 Å
Volume 142.9 Å³ per formula unit, formation energy -3.446 eV/atom
Same arrangement of atoms: CdLu2Se4, MgFe2O4, SrSc2O4, MgGa2O4

---

### BaLa2O4
Space group Pnma (No. 62), 28 atoms in the conventional cell
Cell: a = 10.624 Å, b = 3.688 Å, c = 12.610 Å
Ba ×4 at 0.2520 0.7500 0.3540; neighbours 8 O at 2.79–3.10 Å
La ×4 at 0.0720 0.7500 0.6152; neighbours 6 O at 2.35–2.54 Å
La ×4 at 0.0864 0.7500 0.1108; neighbours 7 O at 2.39–3.41 Å
O ×4 at 0.0064 0.2500 0.7163; neighbours 3 La at 2.35–2.39 Å, 2 Ba at 2.88–3.10 Å
O ×4 at 0.0676 0.7500 0.9214; neighbours 3 La at 2.40–2.50 Å, 2 Ba at 2.79 Å
O ×4 at 0.1295 0.2500 0.4851; neighbours 4 La at 2.49–3.41 Å, 2 Ba at 2.80 Å
O ×4 at 0.2161 0.2500 0.1791; neighbours 3 La at 2.39–2.46 Å, 2 Ba at 2.90 Å
Volume 123.5 Å³ per formula unit, formation energy -3.480 eV/atom

---

### BaLa2PtO5
Space group P4/mbm (No. 127), 18 atoms in the conventional cell
Cell: a = 6.870 Å, c = 5.915 Å
Ba ×2 at 0.5000 0.5000 0.0000; neighbours 10 O at 2.96–3.02 Å
La ×4 at 0.3262 0.1738 0.5000; neighbours 8 O at 2.33–2.64 Å
Pt ×2 at 0.0000 0.5000 0.0000; neighbours 4 O at 2.01 Å
O ×2 at 0.0000 0.0000 0.5000; neighbours 4 La at 2.54 Å, 2 Ba at 2.96 Å
O ×8 at 0.6417 0.1417 0.2472; neighbours 1 Pt at 2.01 Å, 3 La at 2.33–2.64 Å, 2 Ba at 3.02 Å
Volume 139.6 Å³ per formula unit, formation energy -2.924 eV/atom
Same arrangement of atoms: BaSm2PtO5, BaEu2PtO5, BaPdY2O5, BaNd2PtO5

---

### Ba2LaPuO6
Space group Fm-3m (No. 225), 40 atoms in the conventional cell
Cell: a = 8.893 Å
Ba ×8 at 0.2500 0.2500 0.2500; neighbours 12 O at 3.15 Å
La ×4 at 0.5000 0.0000 0.0000; neighbours 6 O at 2.34 Å
Pu ×4 at 0.0000 0.5000 0.5000; neighbours 6 O at 2.11 Å
O ×24 at 0.2371 0.0000 0.0000; neighbours 1 Pu at 2.11 Å, 1 La at 2.34 Å, 4 Ba at 3.15 Å
Volume 175.8 Å³ per formula unit, formation energy -3.284 eV/atom
Same arrangement of atoms: Cs2KCeF6, Cs2LiBiI6, RbK2SbCl6, Cs2NaScI6

---

### Ba2LaRuO6
Space group R-3 (No. 148), 30 atoms in the conventional cell
Cell: a = 6.055 Å, c = 14.598 Å
Ba ×6 at 0.3333 0.6667 0.9185; neighbours 12 O at 2.76–3.31 Å
La ×3 at 0.6667 0.3333 0.3333; neighbours 6 O at 2.34 Å
Ru ×3 at 0.3333 0.6667 0.1667; neighbours 6 O at 1.95 Å
O ×18 at 0.6335 0.7715 0.0898; neighbours 1 Ru at 1.95 Å, 1 La at 2.34 Å, 4 Ba at 2.76–3.31 Å
Volume 154.5 Å³ per formula unit, formation energy -2.619 eV/atom
Same arrangement of atoms: Ba2LaIrO6, Ba2BiSbO6, Ba2LaTaO6, Ba2LaSbO6

---

### Ba4La2RuSbO12
Space group P-1 (No. 2), 20 atoms in the conventional cell
Cell: a = 6.019 Å, b = 6.022 Å, c = 10.501 Å, α = 90.49 °, β = 106.31 °, γ = 119.41 °
Ba ×2 at 0.2409 0.1231 0.8699; neighbours 12 O at 2.75–3.49 Å
Ba ×2 at 0.2557 0.6311 0.3827; neighbours 12 O at 2.74–3.40 Å
La ×2 at 0.4979 0.7486 0.7516; neighbours 6 O at 2.34–2.36 Å
Sb ×1 at 0.0000 0.5000 0.0000; neighbours 6 O at 1.98 Å
Ru ×1 at 0.0000 0.0000 0.5000; neighbours 6 O at 1.95 Å
O ×2 at 0.8092 0.9028 0.6324; neighbours 1 Ru at 1.96 Å, 1 La at 2.36 Å, 4 Ba at 2.77–3.21 Å
O ×2 at 0.8350 0.4159 0.1449; neighbours 1 Sb at 1.98 Å, 1 La at 2.34 Å, 4 Ba at 2.74–3.49 Å
O ×2 at 0.7682 0.1316 0.9101; neighbours 1 Sb at 1.99 Å, 1 La at 2.34 Å, 4 Ba at 2.78–3.40 Å
O ×2 at 0.7769 0.6420 0.4048; neighbours 1 Ru at 1.95 Å, 1 La at 2.36 Å, 4 Ba at 2.78–3.22 Å
O ×2 at 0.2671 0.9237 0.6100; neighbours 1 Ru at 1.95 Å, 1 La at 2.36 Å, 4 Ba at 2.78–3.30 Å
O ×2 at 0.2812 0.4295 0.1058; neighbours 1 Sb at 1.98 Å, 1 La at 2.34 Å, 4 Ba at 2.75–3.35 Å
Volume 313.3 Å³ per formula unit, formation energy -2.786 eV/atom

---

### BaZnLaRuO6
Space group I-4 (No. 82), 20 atoms in the conventional cell
Cell: a = 5.575 Å, c = 8.105 Å
Ba ×2 at 0.5000 0.0000 0.2500; neighbours 12 O at 2.69–3.01 Å
La ×2 at 0.0000 0.5000 0.2500; neighbours 12 O at 2.48–3.18 Å
Zn ×2 at 0.0000 0.0000 0.5000; neighbours 6 O at 2.07–2.10 Å
Ru ×2 at 0.5000 0.5000 0.5000; neighbours 6 O at 1.95 Å
O ×4 at 0.5000 0.5000 0.2595; neighbours 1 Ru at 1.95 Å, 1 Zn at 2.10 Å, 2 La at 2.79 Å, 2 Ba at 2.79 Å
O ×8 at 0.6956 0.2114 0.5163; neighbours 1 Ru at 1.95 Å, 1 Zn at 2.07 Å, 2 La at 2.48–3.18 Å, 2 Ba at 2.69–3.01 Å
Volume 126.0 Å³ per formula unit, formation energy -2.348 eV/atom
Same arrangement of atoms: BaLaMnSbO6, BaCoLaSbO6

---

### Ba2LaSbO6
Space group Fm-3m (No. 225), 40 atoms in the conventional cell
Cell: a = 8.618 Å
Ba ×8 at 0.2500 0.7500 0.2500; neighbours 12 O at 3.05 Å
La ×4 at 0.0000 0.5000 0.0000; neighbours 6 O at 2.33 Å
Sb ×4 at 0.0000 0.5000 0.5000; neighbours 6 O at 1.98 Å
O ×24 at 0.7705 0.0000 0.0000; neighbours 1 Sb at 1.98 Å, 1 La at 2.33 Å, 4 Ba at 3.05 Å
Volume 160.0 Å³ per formula unit, formation energy -2.940 eV/atom
Same arrangement of atoms: K2AgYF6, Cs2RbScBr6, Cs2KScI6, ZnEu2NbO6

---

Crystal structures (±0.7 kcal/mol per atom)

BaLa2Sc2O7
Space group P4_2/mnm (No. 136), 48 atoms in the conventional cell
Cell: a = 5.799 Å, c = 20.588 Å
Ba ×4 at 0.7419 0.2581 0.5000; neighbours 12 O at 2.77–3.32 Å
La ×8 at 0.7305 0.2695 0.3166; neighbours 9 O at 2.33–3.37 Å
Sc ×8 at 0.7446 0.2554 0.0994; neighbours 6 O at 2.06–2.28 Å
O ×4 at 0.7816 0.7816 0.5000; neighbours 2 Sc at 2.06 Å, 4 Ba at 2.77–3.04 Å
O ×8 at 0.8043 0.1957 0.2074; neighbours 1 Sc at 2.28 Å, 5 La at 2.33–3.37 Å
O ×8 at 0.5000 0.0000 0.3901; neighbours 2 Sc at 2.06 Å, 2 La at 2.55 Å, 2 Ba at 3.05 Å
O ×4 at 0.0000 0.0000 0.3758; neighbours 2 Sc at 2.07 Å, 2 La at 2.52 Å, 2 Ba at 3.32 Å
O ×4 at 0.0000 0.0000 0.0941; neighbours 2 Sc at 2.10 Å, 2 La at 2.64 Å, 2 Ba at 2.77 Å
Volume 173.1 Å³ per formula unit, formation energy -1046 kcal/mol

BaSrLaWO6
Space group F-43m (No. 216), 40 atoms in the conventional cell
Cell: a = 8.562 Å
Ba ×4 at 0.2500 0.2500 0.7500; neighbours 12 O at 3.03 Å
Sr ×4 at 0.7500 0.2500 0.7500; neighbours 12 O at 3.03 Å
La ×4 at 0.5000 0.0000 0.5000; neighbours 6 O at 2.33 Å
W ×4 at 0.5000 0.5000 0.5000; neighbours 6 O at 1.95 Å
O ×24 at 0.2720 0.5000 0.5000; neighbours 1 W at 1.95 Å, 1 La at 2.33 Å, 2 Sr at 3.03 Å, 2 Ba at 3.03 Å
Volume 156.9 Å³ per formula unit, formation energy -681 kcal/mol